Ta polymorphs (calculated, machine-learned potential, ±7 meV/atom)

1) Im-3m, 18.0 Å³ per formula unit, relative energy 0 meV/atom; a = 3.302 Å
   Ta: 14 Ta at 2.86–3.30 Å

2) Fddd, 18.3 Å³ per formula unit, relative energy 132 meV/atom; a = 2.866 Å, b = 5.186 Å, c = 9.869 Å
   Ta: 14 Ta at 2.87–3.52 Å

3) P2/m, 18.6 Å³ per formula unit, relative energy 244 meV/atom; a = 7.748 Å, b = 4.741 Å, c = 11.130 Å, β = 92.9 °
   Ta: 12 to 16 Ta at 2.64–4.00 Å

4) P4_2/mnm, 18.3 Å³ per formula unit, relative energy 0 meV/atom; a = 10.177 Å, c = 5.306 Å
   Ta: 12 to 15 Ta at 2.64–3.36 Å

---

Ta2CS2 polymorphs (±0.8 kcal/mol)

A) R-3m, 78.4 Å³ per formula unit, relative energy 0.0 kcal/mol
   Ta: 3 C at 2.23 Å, 3 S at 2.48 Å
   C: 6 Ta at 2.23 Å
   S: 3 Ta at 2.48 Å
B) P-3m1, 79.4 Å³ per formula unit, relative energy 0.4 kcal/mol
   Ta: 3 C at 2.23 Å, 3 S at 2.48 Å
   C: 6 Ta at 2.23 Å
   S: 3 Ta at 2.48 Å

---

Ta2FeRu polymorphs (±0.6 kcal/mol)

a) Fm-3m, 60.4 Å³ per formula unit, relative energy 0.4 kcal/mol
   Ta: 4 Fe at 2.70 Å, 4 Ru at 2.70 Å, 6 Ta at 3.11 Å
   Fe: 8 Ta at 2.70 Å, 6 Ru at 3.11 Å
   Ru: 8 Ta at 2.70 Å, 6 Fe at 3.11 Å
b) P4/mmm, 60.4 Å³ per formula unit, relative energy 0.0 kcal/mol
   Ta: 4 Fe at 2.70 Å, 4 Ru at 2.70 Å, 6 Ta at 3.09–3.13 Å
   Fe: 8 Ta at 2.70 Å, 2 Fe at 3.09 Å, 4 Ru at 3.13 Å
   Ru: 8 Ta at 2.70 Å, 2 Ru at 3.09 Å, 4 Fe at 3.13 Å